## Crystal structures (calculated, ±0.03 eV/atom)

### Na5Fe2C2P2O14
Space group Pc (No. 7), 50 atoms in the conventional cell
Cell: a = 5.128 Å, b = 6.495 Å, c = 17.606 Å, β = 90.22 °
Na ×2 at 0.2379 0.9886 0.0406
Na ×2 at 0.7594 0.7142 0.1317
Na ×2 at 0.2484 0.2017 0.3710
Na ×2 at 0.2511 0.7029 0.3719
Na ×2 at 0.7530 0.4670 0.4665
Fe ×2 at 0.2164 0.4335 0.1724
Fe ×2 at 0.7777 0.9383 0.3240
P ×2 at 0.3002 0.9424 0.2084
P ×2 at 0.7114 0.4432 0.2901
C ×2 at 0.2631 0.4931 0.0329
C ×2 at 0.7293 0.0023 0.4665
O ×2 at 0.7123 0.8947 0.0270
O ×2 at 0.0405 0.4602 0.0645
O ×2 at 0.4646 0.4679 0.0757
O ×2 at 0.2114 0.7572 0.1598
O ×2 at 0.2389 0.1364 0.1608
O ×2 at 0.8692 0.4503 0.2169
O ×2 at 0.5932 0.9250 0.2227
O ×2 at 0.4160 0.4482 0.2694
O ×2 at 0.1582 0.9497 0.2845
O ×2 at 0.7686 0.2532 0.3386
O ×2 at 0.7728 0.6270 0.3420
O ×2 at 0.5220 0.9488 0.4288
O ×2 at 0.9537 0.9536 0.4380
O ×2 at 0.2803 0.4532 0.4634
Volume 293.2 Å³ per formula unit, formation energy -2.148 eV/atom

### Na5Fe2C2P2O14
Space group P1 (No. 1), 25 atoms in the conventional cell
Cell: a = 5.125 Å, b = 6.501 Å, c = 8.827 Å, α = 85.53 °, β = 89.71 °, γ = 89.59 °
Na ×1 at 0.7629 0.2502 0.0816
Na ×1 at 0.2410 0.5048 0.2631
Na ×1 at 0.7519 0.4797 0.7425
Na ×1 at 0.7503 0.9803 0.7427
Na ×1 at 0.2462 0.7247 0.9316
Fe ×1 at 0.7825 0.7787 0.3448
Fe ×1 at 0.2242 0.2317 0.6477
P ×1 at 0.7005 0.2624 0.4169
P ×1 at 0.2870 0.7395 0.5809
C ×1 at 0.7354 0.7507 0.0656
C ×1 at 0.2728 0.2579 0.9330
O ×1 at 0.2923 0.3464 0.0546
O ×1 at 0.9585 0.7738 0.1288
O ×1 at 0.5340 0.7686 0.1514
O ×1 at 0.7686 0.0785 0.3227
O ×1 at 0.7826 0.4580 0.3183
O ×1 at 0.1287 0.7446 0.4347
O ×1 at 0.4066 0.2718 0.4455
O ×1 at 0.5823 0.7483 0.5387
O ×1 at 0.8424 0.2445 0.5691
O ×1 at 0.2372 0.5432 0.6844
O ×1 at 0.2183 0.9170 0.6782
O ×1 at 0.4790 0.2111 0.8565
O ×1 at 0.0474 0.2183 0.8766
O ×1 at 0.7179 0.7129 0.9265
Volume 293.2 Å³ per formula unit, formation energy -2.148 eV/atom

### Na5Fe2C2P2O14
Space group P2_1 (No. 4), 50 atoms in the conventional cell
Cell: a = 8.892 Å, b = 6.500 Å, c = 10.261 Å, β = 91.03 °
Na ×2 at 0.4252 0.7505 0.3862
Na ×2 at 0.4119 0.7643 0.8832
Na ×2 at 0.2306 0.9951 0.1232
Na ×2 at 0.2322 0.5018 0.1135
Na ×2 at 0.2395 0.5177 0.6346
Fe ×2 at 0.1481 0.2471 0.4010
Fe ×2 at 0.1553 0.2402 0.8769
P ×2 at 0.0848 0.7501 0.3573
P ×2 at 0.0786 0.7473 0.8536
C ×2 at 0.4235 0.2483 0.3579
C ×2 at 0.4461 0.2529 0.8664
O ×2 at 0.4100 0.7496 0.1390
O ×2 at 0.4389 0.7258 0.6614
O ×2 at 0.3688 0.2599 0.4737
O ×2 at 0.3802 0.2467 0.9780
O ×2 at 0.3241 0.2591 0.2631
O ×2 at 0.3643 0.2600 0.7627
O ×2 at 0.1815 0.9423 0.3860
O ×2 at 0.1779 0.5645 0.4051
O ×2 at 0.1792 0.9315 0.8875
O ×2 at 0.1783 0.5574 0.8790
O ×2 at 0.0637 0.2460 0.0666
O ×2 at 0.0668 0.2622 0.5741
O ×2 at 0.0575 0.7352 0.2095
O ×2 at 0.0325 0.7474 0.7069
Volume 296.5 Å³ per formula unit, formation energy -2.152 eV/atom

### Na2FeCPO7
Space group P1 (No. 1), 48 atoms in the conventional cell
Cell: a = 5.175 Å, b = 6.422 Å, c = 17.561 Å, α = 87.59 °, β = 88.83 °, γ = 89.81 °
Na ×1 at 0.2397 0.2714 0.9608
Na ×1 at 0.7571 0.9848 0.8695
Na ×1 at 0.2602 0.9547 0.6338
Na ×1 at 0.7865 0.7103 0.5428
Na ×1 at 0.2165 0.2335 0.4583
Na ×1 at 0.7428 0.4917 0.3650
Na ×1 at 0.2400 0.0198 0.1307
Na ×1 at 0.7565 0.7331 0.0366
Fe ×1 at 0.2267 0.7066 0.8293
Fe ×1 at 0.7874 0.2325 0.6729
Fe ×1 at 0.2115 0.7840 0.3273
Fe ×1 at 0.7749 0.3041 0.1706
P ×1 at 0.2891 0.2128 0.7880
P ×1 at 0.7266 0.7277 0.7140
P ×1 at 0.2742 0.2810 0.2862
P ×1 at 0.7108 0.7902 0.2120
C ×1 at 0.2776 0.7544 0.9674
C ×1 at 0.7055 0.2461 0.5345
C ×1 at 0.2949 0.7509 0.4656
C ×1 at 0.7210 0.2489 0.0328
O ×1 at 0.6948 0.1887 0.9666
O ×1 at 0.0546 0.7168 0.9379
O ×1 at 0.4743 0.7214 0.9220
O ×1 at 0.2195 0.0274 0.8426
O ×1 at 0.2413 0.4060 0.8343
O ×1 at 0.8857 0.7289 0.7861
O ×1 at 0.5770 0.1960 0.7651
O ×1 at 0.4390 0.7460 0.7373
O ×1 at 0.1289 0.2118 0.7162
O ×1 at 0.7745 0.5355 0.6675
O ×1 at 0.7980 0.9135 0.6594
O ×1 at 0.5223 0.2237 0.5855
O ×1 at 0.9381 0.2442 0.5618
O ×1 at 0.3372 0.7516 0.5356
O ×1 at 0.6646 0.2739 0.4648
O ×1 at 0.0617 0.7578 0.4388
O ×1 at 0.4772 0.7480 0.4141
O ×1 at 0.2220 0.0858 0.3373
O ×1 at 0.2032 0.4632 0.3365
O ×1 at 0.8692 0.7700 0.2841
O ×1 at 0.5628 0.2956 0.2635
O ×1 at 0.4217 0.7965 0.2344
O ×1 at 0.1170 0.2795 0.2137
O ×1 at 0.7644 0.6064 0.1606
O ×1 at 0.7786 0.9851 0.1626
O ×1 at 0.5258 0.2829 0.0785
O ×1 at 0.9454 0.2839 0.0617
O ×1 at 0.3013 0.8162 0.0333
Volume 145.8 Å³ per formula unit, formation energy -2.125 eV/atom

### Na2FeCPO7
Space group P2_1/c (No. 14), 48 atoms in the conventional cell
Cell: a = 8.821 Å, b = 6.418 Å, c = 10.363 Å, β = 91.25 °
Na ×4 at 0.9184 0.7651 0.8939
Na ×4 at 0.7311 0.9793 0.6284
Fe ×4 at 0.6548 0.2482 0.8904
P ×4 at 0.5748 0.7513 0.8599
C ×4 at 0.9300 0.2655 0.8509
O ×4 at 0.9309 0.7796 0.6694
O ×4 at 0.8760 0.2662 0.9671
O ×4 at 0.8288 0.2483 0.7593
O ×4 at 0.6765 0.9413 0.8845
O ×4 at 0.6746 0.5632 0.8961
O ×4 at 0.5691 0.2493 0.5613
O ×4 at 0.5293 0.7504 0.7155
Volume 146.6 Å³ per formula unit, formation energy -2.122 eV/atom

### Na3FeCPO7
Space group P2_1/m (No. 11), 26 atoms in the conventional cell
Cell: a = 5.113 Å, b = 6.562 Å, c = 8.914 Å, β = 90.67 °
Na ×4 at 0.2510 0.4977 0.2635
Na ×2 at 0.2657 0.7500 0.9182
Fe ×2 at 0.2786 0.2500 0.6479
P ×2 at 0.2020 0.7500 0.5871
C ×2 at 0.2263 0.2500 0.9403
O ×2 at 0.4511 0.2500 0.8764
O ×2 at 0.0183 0.2500 0.8575
O ×2 at 0.2109 0.2500 0.0835
O ×4 at 0.2788 0.9374 0.6826
O ×2 at 0.3373 0.7500 0.4355
O ×2 at 0.0973 0.2500 0.4375
Volume 149.5 Å³ per formula unit, formation energy -2.178 eV/atom

### NaFeCPO7
Space group P2_1 (No. 4), 22 atoms in the conventional cell
Cell: a = 5.038 Å, b = 6.408 Å, c = 8.993 Å, β = 90.33 °
Na ×2 at 0.2778 0.5547 0.2546
Fe ×2 at 0.7162 0.2368 0.1472
P ×2 at 0.7875 0.7463 0.0698
C ×2 at 0.8211 0.2448 0.4145
O ×2 at 0.1280 0.7332 0.4537
O ×2 at 0.5833 0.2492 0.3558
O ×2 at 0.9938 0.2524 0.3070
O ×2 at 0.7243 0.9365 0.1634
O ×2 at 0.7155 0.5542 0.1600
O ×2 at 0.3617 0.2562 0.0797
O ×2 at 0.0882 0.7379 0.0328
Volume 145.2 Å³ per formula unit, formation energy -1.849 eV/atom

### Na2FeCPO7
Space group P2_1/c (No. 14), 48 atoms in the conventional cell
Cell: a = 10.096 Å, b = 6.410 Å, c = 10.370 Å, β = 119.43 °
Na ×4 at 0.9196 0.2669 0.3219
Na ×4 at 0.7306 0.0218 0.4852
Fe ×4 at 0.6559 0.7483 0.6868
P ×4 at 0.5745 0.2521 0.6773
C ×4 at 0.9329 0.7523 0.3612
O ×4 at 0.9273 0.2326 0.5511
O ×4 at 0.8771 0.7674 0.7187
O ×4 at 0.8323 0.7545 0.4044
O ×4 at 0.6732 0.0624 0.6898
O ×4 at 0.6783 0.4406 0.7057
O ×4 at 0.5696 0.7477 0.4733
O ×4 at 0.5284 0.2504 0.2986
Volume 146.1 Å³ per formula unit, formation energy -2.122 eV/atom

---

## Crystal structure (±0.7 kcal/mol per atom)

### Na2FeCPO7
Space group P2_1/m (No. 11), 24 atoms in the conventional cell
Cell: a = 5.152 Å, b = 6.487 Å, c = 8.864 Å, β = 91.10 °
Na ×4 at 0.2330 0.5051 0.2761
Fe ×2 at 0.7859 0.2500 0.1422
P ×2 at 0.7173 0.7500 0.0729
C ×2 at 0.7202 0.2500 0.4182
O ×2 at 0.3240 0.7500 0.4448
O ×2 at 0.9497 0.2500 0.3610
O ×2 at 0.5346 0.2500 0.3145
O ×4 at 0.7995 0.9417 0.1613
O ×2 at 0.1547 0.2500 0.0825
O ×2 at 0.4179 0.7500 0.0480
Volume 148.1 Å³ per formula unit, formation energy −591 kcal/mol